Relaxed crystal structure (computed, ±0.7 kcal/mol per atom)

NaSrLaWO6
Space group F-43m (No. 216), 40 atoms in the conventional cell
Cell: a = 8.481 Å
Na ×4; neighbours 12 O at 3.01 Å
Sr ×4; neighbours 12 O at 3.01 Å
La ×4; neighbours 6 O at 2.33 Å
W ×4; neighbours 6 O at 1.91 Å
O ×24; neighbours 1 W at 1.91 Å, 1 La at 2.33 Å, 2 Sr at 3.01 Å, 2 Na at 3.01 Å
Volume 152.5 Å³ per formula unit, formation energy -634 kcal/mol
Same arrangement of atoms: NaBaLaFeO6, NaYSnWO6, BaTbEuBiO6, CaEuYVO6